# Relaxed crystal structures (computed, machine-learned potential, ±0.05 eV/atom)

### Ba3BPO7
Space group P6_3mc (No. 186), 24 atoms in the conventional cell
Cell: a = 5.483 Å, c = 14.625 Å
Ba ×2 at 0.0000 0.0000 0.2194; neighbours 10 O at 2.52–3.08 Å
Ba ×2 at 0.6667 0.3333 0.8825; neighbours 9 O at 2.72–3.17 Å
Ba ×2 at 0.3333 0.6667 0.0981; neighbours 9 O at 2.75–2.90 Å
B ×2 at 0.6667 0.3333 0.2407; neighbours 3 O at 1.39 Å
P ×2 at 0.0000 0.0000 0.4965; neighbours 4 O at 1.53 Å
O ×6 at 0.0410 0.5205 0.7416; neighbours 1 B at 1.39 Å, 4 Ba at 2.72–2.77 Å
O ×2 at 0.0000 0.0000 0.8917; neighbours 1 P at 1.53 Å, 4 Ba at 2.52–3.17 Å
O ×6 at 0.6966 0.8483 0.5332; neighbours 1 P at 1.54 Å, 4 Ba at 2.80–3.08 Å
Volume 190.4 Å³ per formula unit, formation energy -3.184 eV/atom

### Ca4Mn4O11
Space group P1 (No. 1), 76 atoms in the conventional cell
Cell: a = 5.319 Å, b = 10.615 Å, c = 15.141 Å, α = 89.75 °, β = 89.96 °, γ = 89.25 °
Ca: neighbours 6 to 12 O at 2.23–3.15 Å
Mn: neighbours 4 to 6 O at 1.79–2.32 Å
O: neighbours 2 Mn at 1.79–2.32 Å, 2 to 4 Ca at 2.23–3.15 Å
Volume 213.7 Å³ per formula unit, formation energy -2.544 eV/atom

### Fe4W2N
Space group Cm (No. 8), 56 atoms in the conventional cell
Cell: a = 13.407 Å, b = 7.730 Å, c = 7.742 Å, β = 125.04 °
Fe ×2 at 0.3765 0.0000 0.1267; neighbours 7 Fe at 2.37–2.74 Å, 5 W at 2.78 Å
Fe ×4 at 0.1248 0.7512 0.6234; neighbours 8 Fe at 2.34–2.77 Å, 4 W at 2.75–2.80 Å
Fe ×2 at 0.3737 0.0000 0.6254; neighbours 9 Fe at 2.35–2.76 Å, 3 W at 2.72–2.74 Å
Fe ×2 at 0.1679 0.0000 0.5052; neighbours 9 Fe at 2.34–2.77 Å, 3 W at 2.58 Å
Fe ×4 at 0.3328 0.1652 0.8336; neighbours 8 Fe at 2.36–2.76 Å, 4 W at 2.59–2.77 Å
Fe ×2 at 0.1666 0.0000 0.8348; neighbours 7 Fe at 2.37–2.76 Å, 5 W at 2.62–2.76 Å
Fe ×2 at 0.0806 0.5000 0.7463; neighbours 7 Fe at 2.36–2.60 Å, 5 W at 2.63–2.78 Å
Fe ×4 at 0.4176 0.8320 0.4189; neighbours 8 Fe at 2.36–2.60 Å, 4 W at 2.61–2.77 Å
Fe ×2 at 0.0844 0.5000 0.4143; neighbours 9 Fe at 2.37–2.60 Å, 3 W at 2.71–2.74 Å
Fe ×2 at 0.4443 0.5000 0.4481; neighbours 2 N at 2.01–2.12 Å, 6 Fe at 2.58–2.77 Å, 2 W at 2.83 Å
Fe ×4 at 0.2514 0.6930 0.4459; neighbours 2 N at 2.04–2.08 Å, 6 Fe at 2.58–2.77 Å, 3 W at 2.81–2.85 Å
Fe ×2 at 0.0539 0.5000 0.0532; neighbours 2 N at 2.06 Å, 6 Fe at 2.58–2.76 Å
W ×4 at 0.2493 0.3067 0.0574; neighbours 2 N at 2.05–2.09 Å, 6 Fe at 2.61–2.80 Å, 1 W at 2.88 Å
W ×2 at 0.3027 0.5000 0.7953; neighbours 2 N at 2.07–2.14 Å, 8 Fe at 2.61–2.81 Å
W ×4 at 0.4967 0.3041 0.8006; neighbours 2 N at 2.09–2.13 Å, 8 Fe at 2.59–2.83 Å
W ×2 at 0.1972 0.0000 0.2032; neighbours 2 N at 2.12 Å, 8 Fe at 2.58–2.85 Å, 2 W at 2.88 Å
W ×4 at 0.0034 0.1935 0.1971; neighbours 2 N at 2.06–2.09 Å, 6 Fe at 2.60–2.78 Å
N ×2 at 0.3731 0.5000 0.6169; neighbours 3 Fe at 2.01–2.04 Å, 3 W at 2.07–2.09 Å
N ×4 at 0.1259 0.2542 0.1267; neighbours 4 W at 2.05–2.13 Å, 2 Fe at 2.06–2.08 Å
N ×2 at 0.3753 0.5000 0.1235; neighbours 5 W at 2.09–2.14 Å, 1 Fe at 2.12 Å
Volume 82.1 Å³ per formula unit, formation energy 0.000 eV/atom

### CNSF5
Space group Pnma (No. 62), 32 atoms in the conventional cell
Cell: a = 9.417 Å, b = 5.839 Å, c = 7.984 Å
C ×4 at 0.3594 0.2500 0.5145; neighbours 1 N at 1.15 Å, 1 S at 1.76 Å
S ×4 at 0.1897 0.2500 0.4219; neighbours 5 F at 1.56 Å, 1 C at 1.76 Å
N ×4 at 0.9699 0.2500 0.9227; neighbours 1 C at 1.15 Å
F ×4 at 0.1206 0.2500 0.6000; neighbours 1 S at 1.56 Å
F ×4 at 0.0396 0.2500 0.3406; neighbours 1 S at 1.56 Å
F ×4 at 0.2589 0.2500 0.2434; neighbours 1 S at 1.57 Å
F ×8 at 0.3101 0.0180 0.9214; neighbours 1 S at 1.56 Å
Volume 109.8 Å³ per formula unit, formation energy -1.062 eV/atom

### RbPb
Space group I4_1/acd (No. 142), 64 atoms in the conventional cell, origin choice 2
Cell: a = 11.711 Å, c = 19.209 Å
Rb ×16 at 0.3636 0.5000 0.7500; neighbours 8 Pb at 3.86–3.93 Å, 8 Rb at 4.02–5.16 Å
Rb ×16 at 0.8793 0.1293 0.6250; neighbours 6 Pb at 3.77–3.91 Å, 7 Rb at 4.00–4.96 Å
Pb ×32 at 0.0624 0.1337 0.9321; neighbours 3 Pb at 3.09 Å, 7 Rb at 3.77–3.93 Å
Volume 82.3 Å³ per formula unit, formation energy -0.305 eV/atom
Same arrangement of atoms: RbSn, KGe, KSn, KPb

### TcSi
Space group P2_13 (No. 198), 8 atoms in the conventional cell
Cell: a = 4.743 Å
Si ×4 at 0.6550 0.1550 0.3450; neighbours 7 Tc at 2.38–2.67 Å
Tc ×4 at 0.3657 0.8657 0.6343; neighbours 7 Si at 2.38–2.67 Å, 6 Tc at 2.91 Å
Volume 26.7 Å³ per formula unit, formation energy -0.506 eV/atom
Same arrangement of atoms: HfSb, MnGe, FeSi, RhSi

---

# Relaxed crystal structures (±1.2 kcal/mol per atom)

### Ho2Ni2Sn
Space group P4/mbm (No. 127), 10 atoms in the conventional cell
Cell: a = 7.269 Å, c = 3.623 Å
Ho ×4 at 0.1747 0.6747 0.5000
Ni ×4 at 0.3788 0.8788 0.0000
Sn ×2 at 0.0000 0.0000 0.0000
Volume 95.7 Å³ per formula unit, formation energy -76 kcal/mol
Same arrangement of atoms: Ce2Pd2Sn, Y2Ni2In, La2Pd2Cd, Yb2Au2In

### Tm6Ni2Sn
Space group Immm (No. 71), 36 atoms in the conventional cell
Cell: a = 9.130 Å, b = 9.425 Å, c = 9.966 Å
Tm ×8 at 0.0000 0.7938 0.7350
Tm ×8 at 0.1946 0.5000 0.6751
Tm ×8 at 0.2103 0.6844 0.0000
Ni ×4 at 0.0000 0.6486 0.5000
Ni ×4 at 0.5000 0.0000 0.3769
Sn ×2 at 0.0000 0.0000 0.5000
Sn ×2 at 0.0000 0.0000 0.0000
Volume 214.4 Å³ per formula unit, formation energy -93 kcal/mol

### Na2H12SO11
Space group Fdd2 (No. 43), 208 atoms in the conventional cell
Cell: a = 9.925 Å, b = 22.676 Å, c = 9.881 Å
Na ×16 at 0.2500 0.3705 0.8791
H ×16 at 0.2972 0.4107 0.1477
H ×16 at 0.9790 0.4105 0.8303
H ×16 at 0.7359 0.1545 0.6726
H ×16 at 0.2053 0.4050 0.6111
H ×16 at 0.3325 0.4966 0.9096
H ×16 at 0.2222 0.4950 0.8000
S ×8 at 0.5000 0.5000 0.1288
O ×16 at 0.2388 0.3790 0.1171
O ×16 at 0.0105 0.3785 0.8877
O ×8 at 0.2500 0.2500 0.8923
O ×16 at 0.4105 0.4644 0.2157
O ×16 at 0.6679 0.2108 0.7930
O ×16 at 0.2927 0.4714 0.8411
Volume 278.0 Å³ per formula unit, formation energy -740 kcal/mol

### SrMg
Space group Fm-3m (No. 225), 8 atoms in the conventional cell
Cell: a = 6.961 Å
Sr ×4 at 0.5000 0.0000 0.5000
Mg ×4 at 0.0000 0.0000 0.5000
Volume 84.3 Å³ per formula unit, formation energy 11 kcal/mol
Same arrangement of atoms: CdO, RbCl, PtN, SrO

### Fe5O8F2
Space group P2_1 (No. 4), 30 atoms in the conventional cell
Cell: a = 7.387 Å, b = 4.571 Å, c = 9.600 Å, β = 110.73 °
Fe ×2 at 0.1459 0.5267 0.4501
Fe ×2 at 0.3597 0.4832 0.0605
Fe ×2 at 0.5350 0.4882 0.6489
Fe ×2 at 0.7544 0.5198 0.2553
Fe ×2 at 0.9391 0.4732 0.8643
O ×2 at 0.7083 0.8117 0.3855
O ×2 at 0.4649 0.8041 0.7626
O ×2 at 0.8810 0.8006 0.9654
O ×2 at 0.0817 0.8243 0.5768
O ×2 at 0.3051 0.7992 0.1743
O ×2 at 0.3786 0.6943 0.4681
O ×2 at 0.9916 0.6962 0.2729
O ×2 at 0.6008 0.6884 0.0793
F ×2 at 0.7851 0.6958 0.6743
F ×2 at 0.1831 0.6943 0.8718
Volume 151.6 Å³ per formula unit, formation energy -544 kcal/mol

### Mg14VSb
Space group P-6m2 (No. 187), 16 atoms in the conventional cell
Cell: a = 6.314 Å, c = 10.152 Å
Mg ×3 at 0.6669 0.8334 0.0000
Mg ×3 at 0.6657 0.8329 0.5000
Mg ×6 at 0.8307 0.1693 0.2436
Mg ×2 at 0.3333 0.6667 0.2504
V ×1 at 0.6667 0.3333 0.0000
Sb ×1 at 0.6667 0.3333 0.5000
Volume 350.5 Å³ per formula unit, formation energy 12 kcal/mol
Same arrangement of atoms: RbMg14Zn, LiMg14Zr, Mg14YCr, KMg14Nb